## Relaxed crystal structures (calculated, from a machine-learned potential, ±0.03 eV/atom)

LiMn10O20
Space group I4_1/a (No. 88), 124 atoms in the conventional cell
Cell: a = 12.734 Å, c = 8.053 Å
Li ×4; neighbours 4 O at 1.92 Å
Mn ×16; neighbours 6 O at 1.89–1.94 Å
Mn ×16; neighbours 6 O at 1.88–1.94 Å
Mn ×8; neighbours 6 O at 1.91 Å
O ×16; neighbours 3 Mn at 1.89–1.91 Å
O ×16; neighbours 3 Mn at 1.92–1.94 Å, 1 Li at 1.92 Å
O ×16; neighbours 3 Mn at 1.88–1.91 Å
O ×16; neighbours 3 Mn at 1.90 Å
O ×16; neighbours 3 Mn at 1.90 Å
Volume 326.4 Å³ per formula unit, formation energy -1.831 eV/atom

Li9Mn7O16
Space group P2/m (No. 10), 32 atoms in the conventional cell
Cell: a = 5.180 Å, b = 11.222 Å, c = 5.225 Å, β = 113.58 °
Li ×2; neighbours 6 O at 2.01–2.14 Å
Li ×2; neighbours 6 O at 2.08–2.15 Å
Li ×1; neighbours 6 O at 2.09–2.13 Å
Li ×2; neighbours 6 O at 2.06–2.42 Å
Li ×1; neighbours 6 O at 2.10 Å
Li ×1; neighbours 6 O at 2.00–2.25 Å
Mn ×2; neighbours 6 O at 1.90–1.94 Å, 2 Mn at 2.77–2.81 Å
Mn ×2; neighbours 6 O at 1.90–2.22 Å
Mn ×2; neighbours 6 O at 1.92–2.21 Å, 1 Mn at 2.81 Å
Mn ×1; neighbours 6 O at 1.92–2.23 Å
O ×4; neighbours 3 Mn at 1.92–2.22 Å, 3 Li at 2.09–2.14 Å
O ×4; neighbours 3 Mn at 1.92–2.21 Å, 3 Li at 2.09–2.15 Å
O ×2; neighbours 3 Mn at 1.92–2.23 Å, 3 Li at 2.08–2.13 Å
O ×4; neighbours 2 Mn at 1.90–1.94 Å, 4 Li at 2.00–2.42 Å
O ×2; neighbours 2 Mn at 1.90 Å, 4 Li at 2.06–2.25 Å
Volume 278.4 Å³ per formula unit, formation energy -2.184 eV/atom